Relaxed crystal structures (calculated, ±0.05 eV/atom)

### Fe6O5F7
Space group Amm2 (No. 38), 36 atoms in the conventional cell
Cell: a = 9.075 Å, b = 6.869 Å, c = 6.323 Å
Fe ×4 at 0.8312 0.0000 0.9936
Fe ×2 at 0.5000 0.0000 0.0267
Fe ×2 at 0.0000 0.0000 0.4989
Fe ×4 at 0.6774 0.0000 0.4869
O ×4 at 0.8365 0.0000 0.2925
O ×2 at 0.5000 0.0000 0.3244
O ×4 at 0.8333 0.0000 0.6976
F ×4 at 0.0000 0.3055 0.4949
F ×8 at 0.3290 0.2990 0.5014
F ×2 at 0.5000 0.0000 0.7134
Volume 197.1 Å³ per formula unit, formation energy -2.113 eV/atom

---

### Li2Co2CrO6
Space group C2/m (No. 12), 44 atoms in the conventional cell
Cell: a = 4.817 Å, b = 8.388 Å, c = 9.793 Å, β = 99.64 °
Li ×8 at 0.4042 0.8298 0.7458
Cr ×2 at 0.0000 0.5000 0.5000
Cr ×2 at 0.5000 0.5000 0.0000
Co ×4 at 0.5000 0.6654 0.5000
Co ×4 at 0.0000 0.6667 0.0000
O ×4 at 0.2088 0.0000 0.6068
O ×4 at 0.3735 0.0000 0.1062
O ×8 at 0.1317 0.8311 0.8938
O ×8 at 0.3000 0.8291 0.3942
Volume 97.5 Å³ per formula unit, formation energy -1.793 eV/atom

---

### LiMnF5
Space group P-1 (No. 2), 14 atoms in the conventional cell
Cell: a = 5.415 Å, b = 5.450 Å, c = 6.958 Å, α = 102.91 °, β = 102.25 °, γ = 107.20 °
Li ×2 at 0.6814 0.3193 0.2514
Mn ×1 at 0.0000 0.0000 0.5000
Mn ×1 at 0.0000 0.0000 0.0000
F ×2 at 0.9256 0.0772 0.7512
F ×2 at 0.7111 0.0671 0.3873
F ×2 at 0.0595 0.7081 0.8818
F ×2 at 0.7948 0.6556 0.4411
F ×2 at 0.3478 0.1977 0.0572
Volume 91.2 Å³ per formula unit, formation energy -2.603 eV/atom

---

### LiMg14B
Space group Amm2 (No. 38), 32 atoms in the conventional cell
Cell: a = 9.712 Å, b = 6.635 Å, c = 10.498 Å
Li ×2 at 0.0000 0.5000 0.8720
Mg ×2 at 0.5000 0.5000 0.8416
Mg ×2 at 0.5000 0.0000 0.8301
Mg ×4 at 0.0000 0.2514 0.6404
Mg ×4 at 0.5000 0.2560 0.5786
Mg ×8 at 0.2066 0.2783 0.3994
Mg ×4 at 0.2546 0.5000 0.6624
Mg ×4 at 0.2480 0.0000 0.6396
B ×2 at 0.0000 0.0000 0.8148
Volume 338.3 Å³ per formula unit, formation energy 0.146 eV/atom